## Crystal structures (computed, ±0.05 eV/atom)

### MgSmPd
Space group P-62m (No. 189), 9 atoms in the conventional cell
Cell: a = 7.479 Å, c = 4.079 Å
Sm ×3 at 0.4143 0.0000 0.0000; neighbours 5 Pd at 3.04–3.10 Å, 6 Mg at 3.28–3.38 Å, 6 Sm at 3.90–4.08 Å
Mg ×3 at 0.7586 0.0000 0.5000; neighbours 4 Pd at 2.72–2.90 Å, 2 Mg at 3.13 Å, 6 Sm at 3.28–3.38 Å
Pd ×2 at 0.3333 0.6667 0.5000; neighbours 3 Mg at 2.90 Å, 6 Sm at 3.04 Å
Pd ×1 at 0.0000 0.0000 0.0000; neighbours 6 Mg at 2.72 Å, 3 Sm at 3.10 Å
Volume 65.9 Å³ per formula unit, formation energy -0.667 eV/atom
Same arrangement of atoms: YbIrSn, MgGdPd, LaPtIn, HoIrSn

---

### Ti4O3
Space group I4/mmm (No. 139), 14 atoms in the conventional cell
Cell: a = 4.242 Å, c = 8.247 Å
Ti ×4 at 0.5000 0.0000 0.0000; neighbours 4 O at 2.06–2.12 Å, 4 Ti at 2.85 Å
Ti ×4 at 0.0000 0.0000 0.2689; neighbours 5 O at 2.13–2.22 Å, 4 Ti at 2.85 Å
O ×4 at 0.0000 0.5000 0.2500; neighbours 6 Ti at 2.06–2.13 Å
O ×2 at 0.5000 0.5000 0.5000; neighbours 6 Ti at 2.12–2.22 Å
Volume 74.2 Å³ per formula unit, formation energy -2.328 eV/atom